Relaxed crystal structure (calculated, ±3 kJ/mol per atom)

### Li2CuFe3O8
Space group P4_32_12 (No. 96), 56 atoms in the conventional cell
Cell: a = 8.005 Å, c = 8.310 Å
Li ×8 at 0.2540 0.5082 0.6254; neighbours 4 O at 1.92–1.97 Å
Fe ×4 at 0.3708 0.6292 0.2500; neighbours 6 O at 1.85–1.92 Å
Fe ×8 at 0.3750 0.8810 0.4891; neighbours 6 O at 1.84–1.93 Å
Cu ×4 at 0.3717 0.3717 0.0000; neighbours 6 O at 1.99–2.20 Å
O ×8 at 0.3523 0.6193 0.0241; neighbours 2 Fe at 1.87 Å, 1 Li at 1.95 Å, 1 Cu at 2.00 Å
O ×8 at 0.3545 0.3987 0.2634; neighbours 2 Fe at 1.84 Å, 1 Li at 1.93 Å, 1 Cu at 2.20 Å
O ×8 at 0.3684 0.1164 0.5079; neighbours 3 Fe at 1.89–1.93 Å, 1 Li at 1.92 Å
O ×8 at 0.3740 0.8895 0.7185; neighbours 2 Fe at 1.89 Å, 1 Li at 1.97 Å, 1 Cu at 1.99 Å
Volume 133.1 Å³ per formula unit, formation energy -1983 kJ/mol
Same arrangement of atoms: Li2Cr3SnO8, Li2Mn3CrO8

Relaxed crystal structures (±0.03 eV per atom)

### CuFe2V3P6O24
Space group P1 (No. 1), 36 atoms in the conventional cell
Cell: a = 8.251 Å, b = 8.299 Å, c = 8.412 Å, α = 60.83 °, β = 61.56 °, γ = 61.90 °
V ×1 at 0.3562 0.3536 0.3576; neighbours 6 O at 1.80–1.98 Å
V ×1 at 0.1426 0.1400 0.1394; neighbours 6 O at 1.91–2.08 Å
V ×1 at 0.6438 0.6418 0.6476; neighbours 6 O at 1.83–2.01 Å
Fe ×1 at 0.9960 0.9983 0.9943; neighbours 6 O at 1.95–2.11 Å
Fe ×1 at 0.5002 0.4983 0.5000; neighbours 6 O at 2.13–2.23 Å
Cu ×1 at 0.8613 0.8556 0.8443; neighbours 6 O at 1.89–2.39 Å
P ×1 at 0.0517 0.7501 0.4504; neighbours 4 O at 1.47–1.56 Å
P ×1 at 0.4560 0.0425 0.7531; neighbours 4 O at 1.48–1.56 Å
P ×1 at 0.7513 0.4547 0.0407; neighbours 4 O at 1.48–1.56 Å
P ×1 at 0.2479 0.5458 0.9588; neighbours 4 O at 1.51–1.55 Å
P ×1 at 0.5435 0.9587 0.2560; neighbours 4 O at 1.50–1.54 Å
P ×1 at 0.9533 0.2508 0.5441; neighbours 4 O at 1.49–1.55 Å
O ×1 at 0.5068 0.8796 0.6824; neighbours 1 P at 1.54 Å, 1 V at 1.85 Å
O ×1 at 0.6767 0.4963 0.8836; neighbours 1 P at 1.54 Å, 1 V at 1.83 Å
O ×1 at 0.8830 0.6783 0.5091; neighbours 1 P at 1.54 Å, 1 V at 1.84 Å
O ×1 at 0.0507 0.9098 0.2498; neighbours 1 P at 1.56 Å, 1 V at 2.01 Å, 1 Fe at 2.11 Å
O ×1 at 0.0385 0.8146 0.5925; neighbours 1 P at 1.47 Å, 1 Cu at 2.01 Å
O ×1 at 0.2509 0.5898 0.4175; neighbours 1 P at 1.55 Å, 1 V at 1.95 Å, 1 Fe at 2.16 Å
O ×1 at 0.2521 0.0481 0.9074; neighbours 1 P at 1.56 Å, 1 Fe at 2.06 Å, 1 V at 2.08 Å
O ×1 at 0.4318 0.2431 0.5903; neighbours 1 P at 1.55 Å, 1 V at 1.98 Å, 1 Fe at 2.13 Å
O ×1 at 0.1809 0.3891 0.9905; neighbours 1 P at 1.51 Å, 1 V at 1.91 Å
O ×1 at 0.5944 0.4255 0.2407; neighbours 1 P at 1.55 Å, 1 V at 1.97 Å, 1 Fe at 2.23 Å
O ×1 at 0.0911 0.7431 0.9584; neighbours 1 P at 1.54 Å, 1 Fe at 2.01 Å, 1 Cu at 2.14 Å
O ×1 at 0.3881 0.9970 0.1849; neighbours 1 P at 1.50 Å, 1 V at 1.92 Å
O ×1 at 0.6045 0.0150 0.8232; neighbours 1 P at 1.48 Å, 1 Cu at 1.94 Å
O ×1 at 0.9114 0.2548 0.0458; neighbours 1 P at 1.56 Å, 1 V at 2.04 Å, 1 Fe at 2.10 Å
O ×1 at 0.4070 0.5700 0.7596; neighbours 1 P at 1.55 Å, 1 V at 1.96 Å, 1 Fe at 2.23 Å
O ×1 at 0.8157 0.6134 0.0019; neighbours 1 P at 1.48 Å, 1 Cu at 1.89 Å
O ×1 at 0.5646 0.7563 0.4136; neighbours 1 P at 1.54 Å, 1 V at 2.01 Å, 1 Fe at 2.14 Å
O ×1 at 0.7406 0.9663 0.1057; neighbours 1 P at 1.52 Å, 1 Fe at 1.95 Å, 1 Cu at 2.39 Å
O ×1 at 0.7522 0.4095 0.5710; neighbours 1 P at 1.55 Å, 1 V at 1.99 Å, 1 Fe at 2.13 Å
O ×1 at 0.9877 0.1934 0.3849; neighbours 1 P at 1.49 Å, 1 V at 1.98 Å
O ×1 at 0.9497 0.0877 0.7422; neighbours 1 P at 1.55 Å, 1 Cu at 2.02 Å, 1 Fe at 2.04 Å
O ×1 at 0.1105 0.3295 0.4992; neighbours 1 P at 1.53 Å, 1 V at 1.85 Å
O ×1 at 0.3272 0.4860 0.1174; neighbours 1 P at 1.53 Å, 1 V at 1.84 Å
O ×1 at 0.4803 0.1137 0.3423; neighbours 1 P at 1.54 Å, 1 V at 1.80 Å
Volume 420.4 Å³ per formula unit, formation energy -82.71 eV per formula unit

### Cu2FeV3P6O24
Space group P1 (No. 1), 36 atoms in the conventional cell
Cell: a = 8.240 Å, b = 8.250 Å, c = 8.482 Å, α = 92.29 °, β = 117.92 °, γ = 118.45 °
V ×1 at 0.7173 0.6461 0.3601; neighbours 6 O at 1.80–2.01 Å
V ×1 at 0.2851 0.8568 0.1404; neighbours 6 O at 1.80–2.01 Å
V ×1 at 0.2796 0.3570 0.6406; neighbours 6 O at 1.92–2.08 Å
Fe ×1 at 0.7117 0.1423 0.8551; neighbours 6 O at 1.90–2.14 Å
Cu ×1 at 0.9966 0.9960 0.9989; neighbours 6 O at 2.02–2.37 Å
Cu ×1 at 0.9963 0.4988 0.4981; neighbours 6 O at 2.03–2.35 Å
P ×1 at 0.5160 0.2521 0.4638; neighbours 4 O at 1.50–1.56 Å
P ×1 at 0.2059 0.9538 0.7508; neighbours 4 O at 1.50–1.56 Å
P ×1 at 0.7868 0.5519 0.0351; neighbours 4 O at 1.49–1.56 Å
P ×1 at 0.2131 0.4499 0.9660; neighbours 4 O at 1.51–1.56 Å
P ×1 at 0.7932 0.0433 0.2496; neighbours 4 O at 1.52–1.54 Å
P ×1 at 0.4865 0.7488 0.5359; neighbours 4 O at 1.51–1.56 Å
O ×1 at 0.1817 0.1132 0.6890; neighbours 1 P at 1.50 Å, 1 V at 1.92 Å
O ×1 at 0.5739 0.5166 0.8780; neighbours 1 P at 1.49 Å, 1 V at 1.96 Å
O ×1 at 0.3877 0.3165 0.4965; neighbours 1 P at 1.51 Å, 1 V at 1.92 Å
O ×1 at 0.3409 0.0860 0.2691; neighbours 1 P at 1.55 Å, 1 V at 1.87 Å, 1 Cu at 2.37 Å
O ×1 at 0.6380 0.1952 0.6208; neighbours 1 P at 1.50 Å, 1 Fe at 1.92 Å
O ×1 at 0.6921 0.4126 0.4364; neighbours 1 P at 1.56 Å, 1 V at 2.00 Å, 1 Cu at 2.03 Å
O ×1 at 0.1671 0.9380 0.9147; neighbours 1 P at 1.56 Å, 1 V at 2.01 Å, 1 Cu at 2.07 Å
O ×1 at 0.0235 0.7522 0.5861; neighbours 1 P at 1.56 Å, 1 V at 2.01 Å, 1 Cu at 2.06 Å
O ×1 at 0.1842 0.6154 0.0126; neighbours 1 P at 1.56 Å, 1 V at 1.80 Å
O ×1 at 0.8184 0.5742 0.2316; neighbours 1 P at 1.55 Å, 1 V at 1.87 Å, 1 Cu at 2.35 Å
O ×1 at 0.0398 0.2518 0.9540; neighbours 1 P at 1.53 Å, 1 Cu at 2.05 Å, 1 Fe at 2.08 Å
O ×1 at 0.5618 0.9944 0.1745; neighbours 1 P at 1.52 Å, 1 V at 1.86 Å
O ×1 at 0.4247 0.9850 0.8123; neighbours 1 P at 1.50 Å, 1 Fe at 1.91 Å
O ×1 at 0.9757 0.7554 0.0626; neighbours 1 P at 1.56 Å, 1 V at 2.00 Å, 1 Cu at 2.03 Å
O ×1 at 0.1778 0.4425 0.7726; neighbours 1 P at 1.52 Å, 1 V at 1.96 Å, 1 Cu at 2.32 Å
O ×1 at 0.8194 0.3916 0.0038; neighbours 1 P at 1.51 Å, 1 Fe at 1.90 Å
O ×1 at 0.9594 0.2436 0.4099; neighbours 1 P at 1.54 Å, 1 Cu at 2.03 Å, 1 V at 2.08 Å
O ×1 at 0.8319 0.0471 0.0892; neighbours 1 P at 1.53 Å, 1 Cu at 2.02 Å, 1 Fe at 2.14 Å
O ×1 at 0.3005 0.5880 0.5499; neighbours 1 P at 1.54 Å, 1 V at 2.04 Å, 1 Cu at 2.05 Å
O ×1 at 0.3789 0.8142 0.3776; neighbours 1 P at 1.51 Å, 1 V at 1.90 Å
O ×1 at 0.6741 0.9075 0.7269; neighbours 1 P at 1.51 Å, 1 Fe at 1.99 Å, 1 Cu at 2.28 Å
O ×1 at 0.6010 0.6697 0.4864; neighbours 1 P at 1.56 Å, 1 V at 1.80 Å
O ×1 at 0.4388 0.5035 0.1225; neighbours 1 P at 1.51 Å, 1 V at 1.90 Å
O ×1 at 0.8208 0.8892 0.3285; neighbours 1 P at 1.52 Å, 1 V at 1.86 Å
Volume 421.5 Å³ per formula unit, formation energy -81.69 eV per formula unit

### Sr2CuPb2FeO6
Space group P2/m (No. 10), 12 atoms in the conventional cell
Cell: a = 3.886 Å, b = 3.828 Å, c = 12.171 Å, β = 90.80 °
Sr ×2 at 0.9925 0.0000 0.3566; neighbours 9 O at 2.57–2.76 Å
Fe ×1 at 0.5000 0.5000 0.5000; neighbours 6 O at 1.91–2.18 Å
Cu ×1 at 0.0000 0.0000 0.0000; neighbours 2 O at 1.85 Å
Pb ×2 at 0.5113 0.5000 0.1456; neighbours 5 O at 2.14–3.09 Å
O ×2 at 0.4906 0.5000 0.3211; neighbours 1 Pb at 2.14 Å, 1 Fe at 2.18 Å, 4 Sr at 2.76 Å
O ×1 at 0.5000 0.0000 0.5000; neighbours 2 Fe at 1.91 Å, 4 Sr at 2.61 Å
O ×1 at 0.0000 0.5000 0.5000; neighbours 2 Fe at 1.94 Å, 4 Sr at 2.59 Å
O ×2 at 0.8886 0.0000 0.1476; neighbours 1 Cu at 1.85 Å, 4 Pb at 2.41–3.09 Å, 1 Sr at 2.57 Å
Volume 181.1 Å³ per formula unit, formation energy -22.78 eV per formula unit

### Sr2CuPb2FeO6
Space group Pmna (No. 53), 24 atoms in the conventional cell
Cell: a = 5.393 Å, b = 12.180 Å, c = 5.527 Å
Sr ×4 at 0.5000 0.8568 0.0007; neighbours 9 O at 2.58–2.85 Å
Fe ×2 at 0.0000 0.0000 0.0000; neighbours 6 O at 1.93–2.17 Å
Cu ×2 at 0.5000 0.5000 0.0000; neighbours 2 O at 1.85 Å
Pb ×4 at 0.5000 0.6463 0.5139; neighbours 4 O at 2.14–2.72 Å
O ×4 at 0.7500 0.0018 0.2500; neighbours 2 Fe at 1.93 Å, 4 Sr at 2.59–2.61 Å
O ×4 at 0.5000 0.8216 0.4915; neighbours 1 Pb at 2.14 Å, 1 Fe at 2.17 Å, 4 Sr at 2.73–2.85 Å
O ×4 at 0.5000 0.6479 0.9214; neighbours 1 Cu at 1.85 Å, 3 Pb at 2.25–2.72 Å, 1 Sr at 2.58 Å
Volume 181.5 Å³ per formula unit, formation energy -22.89 eV per formula unit

Li3Cu2Fe2O8 polymorphs (±2 kcal/mol)

A) P-1, 144.4 Å³ per formula unit, energy above the lowest 0.0 kcal/mol; a = 5.500 Å, b = 5.618 Å, c = 6.064 Å, α = 62.9 °, β = 63.5 °, γ = 90.0 °
   Li: 4 to 6 O at 1.97–2.42 Å
   Fe: 6 O at 1.83–2.27 Å
   Cu: 4 to 6 O at 1.84–2.37 Å
   O: 1 to 2 Fe at 1.83–2.27 Å, 1 to 3 Li at 1.97–2.42 Å, 0 to 2 Cu at 1.84–2.37 Å

B) C2/m, 137.9 Å³ per formula unit, energy above the lowest 4.0 kcal/mol; a = 10.423 Å, b = 5.520 Å, c = 5.529 Å, β = 119.9 °
   Li: 4 to 6 O at 2.02–2.14 Å
   Fe: 6 O at 1.88–1.92 Å
   Cu: 6 O at 1.85–2.39 Å
   O: 1 to 2 Fe at 1.88–1.92 Å, 1 to 3 Li at 2.02–2.14 Å, 1 to 2 Cu at 1.85–2.39 Å